# Polymorphs of TmBrO (calculated, ±0.5 kcal/mol)

1) P4/nmm, 58.9 Å³ per formula unit, relative energy 0.0 kcal/mol
   Tm: 4 O at 2.20 Å, 5 Br at 3.12–3.85 Å
   Br: 5 Tm at 3.12–3.85 Å
   O: 4 Tm at 2.20 Å

2) Pmmn, 69.4 Å³ per formula unit, relative energy 3.4 kcal/mol
   Tm: 4 O at 2.20–2.27 Å, 2 Br at 2.77 Å
   Br: 2 Tm at 2.77 Å
   O: 4 Tm at 2.20–2.27 Å

* * *

# Polymorphs of TmCl3O12 (±7 meV/atom)

A) P6_3/m, 198.5 Å³ per formula unit, energy above the lowest 0 meV/atom; a = 9.075 Å, c = 5.565 Å
   Tm (0.667, 0.333, 0.250): 9 O at 2.32–2.44 Å
   Cl (0.708, 0.613, 0.750): 4 O at 1.40–1.45 Å
   O (0.808, 0.790, 0.750): 1 Cl at 1.40 Å
   O (0.472, 0.446, 0.250): 1 Cl at 1.44 Å, 1 Tm at 2.44 Å
   O (0.746, 0.543, 0.541): 1 Cl at 1.45 Å, 1 Tm at 2.32 Å

B) R3c, 226.5 Å³ per formula unit, energy above the lowest 8 meV/atom; a = 8.068 Å, c = 24.111 Å
   Tm (0.000, 0.000, 0.059): 9 O at 2.31–2.41 Å, 6 Cl at 3.00–3.62 Å
   Cl (0.024, 0.701, 0.167): 4 O at 1.40–1.46 Å, 2 Tm at 3.00–3.62 Å
   O (0.809, 0.239, 0.321): 1 Cl at 1.46 Å, 1 Tm at 2.39 Å
   O (0.085, 0.842, 0.123): 1 Cl at 1.45 Å, 1 Tm at 2.31 Å
   O (0.778, 0.175, 0.173): 1 Cl at 1.40 Å
   O (0.125, 0.799, 0.217): 1 Cl at 1.46 Å, 1 Tm at 2.41 Å

* * *

# Polymorphs of TmCoC (±0.5 kcal/mol)

a) P4/mmm, 43.7 Å³ per formula unit, relative energy 2.8 kcal/mol
   Tm: 4 C at 2.45 Å, 8 Co at 3.05 Å, 6 Tm at 3.47–3.63 Å
   Co: 2 C at 1.82 Å, 8 Tm at 3.05 Å
   C: 2 Co at 1.82 Å, 4 Tm at 2.45 Å
b) P4_2/mmc, 43.5 Å³ per formula unit, relative energy 0.0 kcal/mol
   Tm: 4 C at 2.46 Å, 8 Co at 3.05 Å, 6 Tm at 3.34–3.61 Å
   Co: 2 C at 1.81 Å, 8 Tm at 3.05 Å, 2 Co at 3.34 Å
   C: 2 Co at 1.81 Å, 4 Tm at 2.46 Å